Relaxed crystal structures (computed, ±0.05 eV/atom)

LiBaTbSbO6
Space group Pc (No. 7), 40 atoms in the conventional cell
Cell: a = 8.193 Å, b = 8.202 Å, c = 11.553 Å, β = 134.70 °
Ba ×2 at 0.0074 0.7453 0.0077
Ba ×2 at 0.5049 0.2619 0.0054
Li ×2 at 0.8377 0.7422 0.3394
Li ×2 at 0.4817 0.1426 0.4729
Tb ×2 at 0.0084 0.0034 0.2557
Tb ×2 at 0.4990 0.4910 0.2566
Sb ×2 at 0.0045 0.4995 0.7577
Sb ×2 at 0.5124 0.0054 0.7572
O ×2 at 0.0205 0.7439 0.2756
O ×2 at 0.5304 0.7553 0.2783
O ×2 at 0.5192 0.7667 0.7486
O ×2 at 0.9798 0.7400 0.7492
O ×2 at 0.2583 0.9943 0.2447
O ×2 at 0.7854 0.0151 0.7914
O ×2 at 0.2391 0.5134 0.2530
O ×2 at 0.7756 0.4943 0.7710
O ×2 at 0.7148 0.9806 0.9986
O ×2 at 0.7558 0.5177 0.0184
O ×2 at 0.3132 0.9723 0.0194
O ×2 at 0.2521 0.5096 0.9995
Volume 138.0 Å³ per formula unit, formation energy -2.603 eV/atom

Mg6MnFe
Space group Amm2 (No. 38), 16 atoms in the conventional cell
Cell: a = 4.878 Å, b = 6.067 Å, c = 10.616 Å
Mg ×4 at 0.5000 0.2497 0.4185
Mg ×4 at 0.0000 0.7456 0.0875
Mg ×2 at 0.0000 0.0000 0.3276
Mg ×2 at 0.0000 0.5000 0.3248
Mn ×2 at 0.5000 0.0000 0.1677
Fe ×2 at 0.5000 0.5000 0.1682
Volume 157.1 Å³ per formula unit, formation energy 0.184 eV/atom

Li2W2O7
Space group P-1 (No. 2), 22 atoms in the conventional cell
Cell: a = 5.033 Å, b = 7.011 Å, c = 8.278 Å, α = 69.61 °, β = 77.54 °, γ = 85.06 °
Li ×2 at 0.8582 0.9999 0.7314
Li ×2 at 0.6936 0.2620 0.0961
W ×2 at 0.3021 0.2475 0.8219
W ×2 at 0.1864 0.4511 0.3350
O ×2 at 0.0510 0.6060 0.1296
O ×2 at 0.3508 0.7514 0.3008
O ×2 at 0.8219 0.9785 0.1800
O ×2 at 0.8199 0.5848 0.4236
O ×2 at 0.0770 0.2105 0.3698
O ×2 at 0.3561 0.1871 0.0373
O ×2 at 0.5403 0.4371 0.2346
Volume 133.7 Å³ per formula unit, formation energy -2.335 eV/atom

C28Cl5
Space group Cmcm (No. 63), 264 atoms in the conventional cell
Cell: a = 18.733 Å, b = 13.346 Å, c = 13.855 Å
C ×16 at 0.0636 0.1260 0.0679
C ×16 at 0.8618 0.5949 0.8017
C ×16 at 0.9368 0.6683 0.9641
C ×16 at 0.3185 0.3586 0.6433
C ×16 at 0.0756 0.4566 0.3343
C ×16 at 0.1908 0.2372 0.2006
C ×16 at 0.8381 0.3203 0.3512
C ×8 at 0.0000 0.9598 0.6984
C ×16 at 0.3693 0.5758 0.2008
C ×16 at 0.5644 0.5644 0.1501
C ×8 at 0.0000 0.1675 0.4663
C ×16 at 0.1248 0.7144 0.5652
C ×16 at 0.1356 0.8255 0.5525
C ×16 at 0.0384 0.5815 0.5865
C ×8 at 0.9631 0.4907 0.2500
C ×8 at 0.0000 0.2742 0.9929
Cl ×16 at 0.6720 0.6432 0.9380
Cl ×16 at 0.2356 0.5836 0.3834
Cl ×8 at 0.0000 0.2751 0.8632
Volume 433.0 Å³ per formula unit, formation energy 0.238 eV/atom

KMg14LaO16
Space group P4/mmm (No. 123), 32 atoms in the conventional cell
Cell: a = 8.679 Å, c = 4.438 Å
K ×1 at 0.5000 0.5000 0.0000
La ×1 at 0.0000 0.0000 0.0000
Mg ×2 at 0.5000 0.0000 0.0000
Mg ×4 at 0.5000 0.7481 0.5000
Mg ×4 at 0.0000 0.7302 0.5000
Mg ×4 at 0.7392 0.7392 0.0000
O ×4 at 0.7726 0.5000 0.0000
O ×4 at 0.7333 0.0000 0.0000
O ×4 at 0.7514 0.7514 0.5000
O ×1 at 0.5000 0.5000 0.5000
O ×2 at 0.5000 0.0000 0.5000
O ×1 at 0.0000 0.0000 0.5000
Volume 334.2 Å³ per formula unit, formation energy -2.871 eV/atom
Same arrangement of atoms: Mg14CuYO16, Mg14CuNbO16, Mg14ZnVO16, LiMg14CrO16

SrEuInTiO6
Space group P1 (No. 1), 10 atoms in the conventional cell
Cell: a = 5.570 Å, b = 5.584 Å, c = 5.615 Å, α = 90.27 °, β = 119.54 °, γ = 119.46 °
Sr ×1 at 0.5119 0.7585 0.2603
Eu ×1 at 0.4952 0.2689 0.7271
Ti ×1 at 0.0016 0.5062 0.5043
In ×1 at 0.9997 0.0051 0.9991
O ×1 at 0.0281 0.2095 0.6896
O ×1 at 0.0370 0.8131 0.3389
O ×1 at 0.4805 0.6812 0.6982
O ×1 at 0.5192 0.2955 0.3203
O ×1 at 0.8845 0.2632 0.1465
O ×1 at 0.0421 0.6988 0.8157
Volume 125.0 Å³ per formula unit, formation energy -3.027 eV/atom

* * *

Relaxed crystal structures (±0.03 eV/atom)

### Li5Mn9TiO20
Space group P1 (No. 1), 70 atoms in the conventional cell
Cell: a = 5.713 Å, b = 5.847 Å, c = 23.948 Å, α = 85.50 °, β = 83.65 °, γ = 61.45 °
Li: neighbours 4 O at 1.89–2.06 Å
Ti: neighbours 6 O at 1.88–2.02 Å, 1 to 2 Mn at 2.81–2.89 Å
Mn: neighbours 6 O at 1.87–2.20 Å, 0 to 2 Ti at 2.81–2.89 Å, 0 to 1 Mn at 2.80 Å
O: neighbours 2 to 3 Mn at 1.87–2.20 Å, 1 Li at 1.89–2.06 Å, 0 to 1 Ti at 1.88–2.02 Å
Volume 349.0 Å³ per formula unit, formation energy -2.197 eV/atom

---

### Na3FeO4
Space group Cmcm (No. 63), 32 atoms in the conventional cell
Cell: a = 6.757 Å, b = 6.672 Å, c = 8.895 Å
Na ×8 at 0.7500 0.0000 0.5000; neighbours 6 O at 2.26–2.53 Å
Na ×4 at 0.5000 0.2764 0.7500; neighbours 6 O at 2.42–2.80 Å
Fe ×4 at 0.5000 0.8178 0.7500; neighbours 4 O at 1.71–1.75 Å
O ×8 at 0.6999 0.9750 0.7500; neighbours 1 Fe at 1.71 Å, 4 Na at 2.26–2.42 Å
O ×8 at 0.5000 0.2693 0.4354; neighbours 1 Fe at 1.75 Å, 5 Na at 2.36–2.80 Å
Volume 100.3 Å³ per formula unit, formation energy -1.545 eV/atom